## Relaxed crystal structures (calculated, from a machine-learned potential, ±0.7 kcal/mol per atom)

### Ba13Ru10BrO36
Space group C2/m (No. 12), 240 atoms in the conventional cell
Cell: a = 19.837 Å, b = 11.450 Å, c = 19.880 Å, β = 95.69 °
Ba ×4; neighbours 12 O at 2.78–2.92 Å
Ba ×4; neighbours 9 O at 2.85–2.98 Å
Ba ×4; neighbours 12 O at 2.72–3.02 Å
Ba ×8; neighbours 12 O at 2.74–2.93 Å
Ba ×8; neighbours 9 O at 2.75–2.97 Å
Ba ×8; neighbours 12 O at 2.72–3.02 Å
Ba ×4; neighbours 12 O at 2.73–2.94 Å
Ba ×4; neighbours 9 O at 2.74–3.04 Å, 1 Br at 3.28 Å
Ba ×4; neighbours 3 O at 2.48–2.52 Å, 2 Br at 3.21–3.23 Å
Ba ×4; neighbours 12 O at 2.82–3.02 Å
Ru ×4; neighbours 6 O at 1.83–2.11 Å, 1 Ru at 2.69 Å
Ru ×4; neighbours 6 O at 1.96 Å, 1 Ru at 2.69 Å
Ru ×8; neighbours 6 O at 1.81–2.14 Å, 1 Ru at 2.74 Å
Ru ×8; neighbours 6 O at 1.96–1.98 Å, 1 Ru at 2.74 Å
Ru ×2; neighbours 6 O at 1.96–1.99 Å
Ru ×4; neighbours 6 O at 1.81–2.13 Å, 1 Ru at 2.74 Å
Ru ×4; neighbours 6 O at 1.96–1.98 Å, 1 Ru at 2.74 Å
Ru ×4; neighbours 6 O at 1.96–1.99 Å
Ru ×2; neighbours 6 O at 1.98 Å
Br ×4; neighbours 3 Ba at 3.21–3.28 Å
O ×8; neighbours 2 Ru at 1.97–2.10 Å, 4 Ba at 2.78–2.98 Å
O ×4; neighbours 2 Ru at 1.97–2.10 Å, 4 Ba at 2.78–2.98 Å
O ×8; neighbours 1 Ru at 1.82 Å, 3 Ba at 2.76–2.89 Å
O ×4; neighbours 1 Ru at 1.83 Å, 3 Ba at 2.72–2.77 Å
O ×8; neighbours 2 Ru at 1.98 Å, 4 Ba at 2.86–2.95 Å
O ×4; neighbours 2 Ru at 1.96 Å, 4 Ba at 2.88–3.02 Å
O ×8; neighbours 2 Ru at 1.97–2.11 Å, 4 Ba at 2.74–2.90 Å
O ×8; neighbours 2 Ru at 1.96–2.13 Å, 4 Ba at 2.80–2.90 Å
O ×8; neighbours 2 Ru at 1.96–2.14 Å, 4 Ba at 2.80–2.88 Å
O ×8; neighbours 1 Ru at 1.83 Å, 3 Ba at 2.72–2.75 Å
O ×8; neighbours 1 Ru at 1.81 Å, 3 Ba at 2.77–2.88 Å
O ×8; neighbours 1 Ru at 1.81 Å, 3 Ba at 2.76–2.88 Å
O ×8; neighbours 2 Ru at 1.96 Å, 4 Ba at 2.88–3.02 Å
O ×8; neighbours 2 Ru at 1.98 Å, 4 Ba at 2.86–2.96 Å
O ×8; neighbours 2 Ru at 1.98 Å, 4 Ba at 2.86–2.95 Å
O ×8; neighbours 2 Ru at 1.96–2.13 Å, 4 Ba at 2.79–3.01 Å
O ×4; neighbours 2 Ru at 1.96–2.11 Å, 4 Ba at 2.73–2.93 Å
O ×8; neighbours 1 Ru at 1.87 Å, 4 Ba at 2.48–3.04 Å
O ×4; neighbours 1 Ru at 1.87 Å, 4 Ba at 2.52–2.97 Å
O ×8; neighbours 2 Ru at 1.97 Å, 4 Ba at 2.86–3.00 Å
O ×4; neighbours 2 Ru at 1.97 Å, 4 Ba at 2.86–3.02 Å
Volume 1123.3 Å³ per formula unit, formation energy -2733 kcal/mol

### Ba5Ru2Br2O9
Space group P6_3/mmc (No. 194), 36 atoms in the conventional cell
Cell: a = 5.803 Å, c = 25.546 Å
Ba ×4; neighbours 3 O at 2.53 Å, 4 Br at 3.37–3.50 Å
Ba ×4; neighbours 9 O at 2.68–2.93 Å, 1 Br at 3.26 Å
Ba ×2; neighbours 12 O at 2.91 Å
Ru ×4; neighbours 6 O at 1.87–2.07 Å
Br ×4; neighbours 5 Ba at 3.26–3.50 Å
O ×12; neighbours 1 Ru at 1.87 Å, 4 Ba at 2.53–2.93 Å
O ×6; neighbours 2 Ru at 2.07 Å, 4 Ba at 2.68–2.91 Å
Volume 372.5 Å³ per formula unit, formation energy -960 kcal/mol
Same arrangement of atoms: Ba5Ru2Cl2O9

### Ba8Ru3Ta2Br2O18
Space group R-3m (No. 166), 99 atoms in the conventional cell
Cell: a = 5.824 Å, c = 59.141 Å
Ba ×6; neighbours 12 O at 2.85–2.92 Å
Ba ×6; neighbours 3 O at 2.53 Å, 4 Br at 3.39–3.49 Å
Ba ×6; neighbours 12 O at 2.87–2.92 Å
Ba ×6; neighbours 9 O at 2.64–2.95 Å, 1 Br at 3.28 Å
Ta ×6; neighbours 6 O at 1.87–2.15 Å, 1 Ru at 2.82 Å
Ru ×3; neighbours 6 O at 2.00 Å
Ru ×6; neighbours 6 O at 1.99 Å, 1 Ta at 2.82 Å
Br ×6; neighbours 5 Ba at 3.28–3.49 Å
O ×18; neighbours 1 Ru at 2.00 Å, 1 Ta at 2.15 Å, 4 Ba at 2.64–2.92 Å
O ×18; neighbours 1 Ta at 1.87 Å, 4 Ba at 2.53–2.95 Å
O ×18; neighbours 2 Ru at 1.99 Å, 4 Ba at 2.85–2.92 Å
Volume 579.1 Å³ per formula unit, formation energy -2001 kcal/mol

### Ba5SiBr6O4
Space group C2/c (No. 15), 64 atoms in the conventional cell
Cell: a = 9.673 Å, b = 15.100 Å, c = 12.004 Å, β = 104.97 °
Ba ×8; neighbours 3 O at 2.62–2.89 Å, 6 Br at 3.22–3.70 Å
Ba ×4; neighbours 2 O at 2.62 Å, 6 Br at 3.14–3.39 Å
Ba ×8; neighbours 2 O at 2.60–2.68 Å, 7 Br at 3.19–3.72 Å
Si ×4; neighbours 4 O at 1.63 Å
Br ×4; neighbours 4 Ba at 3.39–3.44 Å
Br ×8; neighbours 5 Ba at 3.14–3.57 Å
Br ×8; neighbours 6 Ba at 3.19–3.72 Å
Br ×4; neighbours 6 Ba at 3.32–3.54 Å
O ×8; neighbours 1 Si at 1.65 Å, 3 Ba at 2.60–2.70 Å
O ×8; neighbours 1 Si at 1.63 Å, 3 Ba at 2.62–2.89 Å
Volume 423.4 Å³ per formula unit, formation energy -1087 kcal/mol

### Ba3Te3Br2O8
Space group Pnma (No. 62), 64 atoms in the conventional cell
Cell: a = 12.560 Å, b = 5.928 Å, c = 18.014 Å
Ba ×4; neighbours 8 O at 2.73–3.15 Å, 2 Br at 3.43–3.86 Å
Ba ×4; neighbours 8 O at 2.69–3.17 Å, 2 Br at 3.40–3.65 Å
Ba ×4; neighbours 5 O at 2.64–2.68 Å, 3 Br at 3.33–3.35 Å
Te ×4; neighbours 3 O at 1.85 Å
Te ×4; neighbours 3 O at 1.84–1.96 Å
Te ×4; neighbours 3 O at 1.83–1.95 Å
Br ×4; neighbours 4 Ba at 3.33–3.43 Å
Br ×4; neighbours 3 Ba at 3.40–3.86 Å
O ×4; neighbours 1 Te at 1.85 Å, 3 Ba at 2.68–3.15 Å
O ×8; neighbours 1 Te at 1.87 Å, 3 Ba at 2.69–2.79 Å
O ×8; neighbours 1 Te at 1.84 Å, 3 Ba at 2.64–2.86 Å
O ×4; neighbours 2 Te at 1.95 Å, 2 Ba at 3.17 Å
O ×8; neighbours 1 Te at 1.83 Å, 2 Ba at 2.68–2.90 Å
Volume 335.3 Å³ per formula unit, formation energy -780 kcal/mol

### Ba9Pr6Br34
Space group I4/m (No. 87), 98 atoms in the conventional cell
Cell: a = 11.821 Å, c = 22.554 Å
Ba ×2; neighbours 8 Br at 3.24 Å
Ba ×16; neighbours 10 Br at 3.24–3.71 Å
Pr ×4; neighbours 8 Br at 3.02 Å
Pr ×8; neighbours 8 Br at 2.95–3.08 Å
Br ×8; neighbours 2 Pr at 3.04 Å, 2 Ba at 3.24 Å
Br ×4; neighbours 4 Ba at 3.43 Å
Br ×16; neighbours 1 Pr at 3.03 Å, 3 Ba at 3.24–3.37 Å
Br ×16; neighbours 1 Pr at 3.02 Å, 3 Ba at 3.24–3.57 Å
Br ×8; neighbours 2 Pr at 2.95–3.01 Å, 2 Ba at 3.71 Å
Br ×16; neighbours 2 Pr at 3.04–3.08 Å, 2 Ba at 3.53–3.58 Å
Volume 1575.9 Å³ per formula unit, formation energy -2691 kcal/mol

### RbBa2Br5
Space group P2_1/c (No. 14), 32 atoms in the conventional cell
Cell: a = 9.696 Å, b = 8.531 Å, c = 13.640 Å, β = 90.03 °
Rb ×4; neighbours 9 Br at 3.38–4.27 Å
Ba ×4; neighbours 8 Br at 3.27–3.35 Å
Ba ×4; neighbours 8 Br at 3.15–4.20 Å
Br ×4; neighbours 2 Ba at 3.15–3.20 Å, 3 Rb at 3.38–4.27 Å
Br ×4; neighbours 3 Ba at 3.21–3.35 Å, 2 Rb at 3.57–3.88 Å
Br ×4; neighbours 4 Ba at 3.28–4.20 Å, 2 Rb at 3.53–3.57 Å
Br ×4; neighbours 3 Ba at 3.27–3.30 Å, 2 Rb at 3.53–3.61 Å
Br ×4; neighbours 4 Ba at 3.20–3.31 Å
Volume 282.1 Å³ per formula unit, formation energy -451 kcal/mol

### Rb2BaBr4
Space group I-42d (No. 122), 28 atoms in the conventional cell
Cell: a = 9.855 Å, c = 9.989 Å
Rb ×8; neighbours 8 Br at 3.33–3.59 Å
Ba ×4; neighbours 8 Br at 3.26–3.48 Å
Br ×16; neighbours 2 Ba at 3.26–3.48 Å, 4 Rb at 3.33–3.59 Å
Volume 242.5 Å³ per formula unit, formation energy -364 kcal/mol
Same arrangement of atoms: Tb2SmS4, BaPr2S4, La2CeS4, SrY2S4

---

## Relaxed crystal structures (±0.04 eV/atom)

### Ba2SbBr
Space group Fm-3m (No. 225), 16 atoms in the conventional cell
Cell: a = 8.249 Å
Ba ×8 at 0.7500 0.2500 0.2500
Sb ×4 at 0.0000 0.0000 0.0000
Br ×4 at 0.0000 0.0000 0.5000
Volume 140.3 Å³ per formula unit, formation energy -1.736 eV/atom

---

### Ba4Si3Br2
Space group P2_1/c (No. 14), 36 atoms in the conventional cell
Cell: a = 14.926 Å, b = 8.798 Å, c = 8.749 Å, β = 101.88 °
Ba ×4 at 0.9563 0.2916 0.4795
Ba ×4 at 0.3317 0.3367 0.2656
Ba ×4 at 0.8523 0.9433 0.6253
Ba ×4 at 0.6496 0.3226 0.3809
Si ×4 at 0.9123 0.9365 0.2605
Si ×4 at 0.8133 0.5694 0.5055
Si ×4 at 0.7997 0.3666 0.6981
Br ×4 at 0.5078 0.6396 0.3671
Br ×4 at 0.6324 0.5062 0.0516
Volume 281.1 Å³ per formula unit, formation energy -1.198 eV/atom

---

### BaThBr6
Space group Pmma (No. 51), 16 atoms in the conventional cell
Cell: a = 9.371 Å, b = 4.527 Å, c = 11.530 Å
Ba ×2 at 0.2500 0.0000 0.2463
Th ×2 at 0.2500 0.5000 0.7692
Br ×4 at 0.5363 0.5000 0.6512
Br ×2 at 0.2500 0.5000 0.0397
Br ×2 at 0.7500 0.0000 0.4081
Br ×4 at 0.9284 0.0000 0.1371
Volume 244.5 Å³ per formula unit, formation energy -2.151 eV/atom

---

### Ba2YBr7
Space group C2/c (No. 15), 80 atoms in the conventional cell
Cell: a = 19.748 Å, b = 13.258 Å, c = 11.817 Å, β = 120.27 °
Ba ×8 at 0.9218 0.1776 0.4499
Ba ×8 at 0.1187 0.4447 0.4779
Y ×8 at 0.3258 0.3393 0.3251
Br ×8 at 0.0782 0.3094 0.6948
Br ×8 at 0.4341 0.5330 0.8138
Br ×8 at 0.2686 0.3073 0.6550
Br ×8 at 0.2092 0.6612 0.5631
Br ×8 at 0.2733 0.5048 0.3953
Br ×8 at 0.0740 0.1979 0.4120
Br ×8 at 0.0666 0.4117 0.1621
Volume 334.0 Å³ per formula unit, formation energy -2.372 eV/atom

---

### Ba2YBr7
Space group P2_1/c (No. 14), 40 atoms in the conventional cell
Cell: a = 7.793 Å, b = 15.115 Å, c = 13.197 Å, β = 116.54 °
Ba ×4 at 0.6423 0.4257 0.6770
Ba ×4 at 0.3894 0.1583 0.4496
Y ×4 at 0.0167 0.1824 0.0535
Br ×4 at 0.8023 0.2294 0.6450
Br ×4 at 0.9594 0.3356 0.9304
Br ×4 at 0.7588 0.8693 0.0561
Br ×4 at 0.9180 0.5534 0.2821
Br ×4 at 0.3804 0.2421 0.2131
Br ×4 at 0.3137 0.5910 0.5742
Br ×4 at 0.4025 0.0018 0.6121
Volume 347.7 Å³ per formula unit, formation energy -2.361 eV/atom

---

### Ba3Y2Br12
Space group C2/c (No. 15), 68 atoms in the conventional cell
Cell: a = 10.918 Å, b = 15.487 Å, c = 15.133 Å, β = 109.02 °
Ba ×8 at 0.8389 0.3825 0.4397
Ba ×4 at 0.0000 0.1280 0.2500
Y ×8 at 0.7011 0.3588 0.0980
Br ×8 at 0.0952 0.2627 0.4329
Br ×8 at 0.7613 0.2458 0.2537
Br ×8 at 0.6936 0.4750 0.2349
Br ×8 at 0.3817 0.5317 0.0532
Br ×8 at 0.0696 0.4812 0.3861
Br ×8 at 0.0593 0.7975 0.4187
Volume 604.8 Å³ per formula unit, formation energy -2.304 eV/atom